## Relaxed crystal structures (computed, ±6 kJ/mol per atom)

### TmV2Fe10
Space group Immm (No. 71), 26 atoms in the conventional cell
Cell: a = 4.726 Å, b = 8.406 Å, c = 8.493 Å
Tm ×2 at 0.5000 0.5000 0.0000; neighbours 18 Fe at 2.99–3.21 Å, 2 V at 3.04 Å, 2 Tm at 4.73 Å
V ×4 at 0.5000 0.5000 0.6419; neighbours 1 V at 2.41 Å, 12 Fe at 2.58–2.91 Å, 1 Tm at 3.04 Å
Fe ×4 at 0.5000 0.2186 0.5000; neighbours 8 Fe at 2.44–2.66 Å, 2 V at 2.65 Å, 2 Tm at 2.99 Å
Fe ×4 at 0.0000 0.5000 0.2261; neighbours 8 Fe at 2.42–2.66 Å, 2 V at 2.62 Å, 2 Tm at 3.04 Å
Fe ×8 at 0.2500 0.2500 0.2500; neighbours 8 Fe at 2.36–2.59 Å, 2 V at 2.58 Å, 2 Tm at 3.21 Å
Fe ×4 at 0.0000 0.6430 0.5000; neighbours 9 Fe at 2.40–2.63 Å, 4 V at 2.91 Å, 1 Tm at 3.00 Å
Volume 168.7 Å³ per formula unit, formation energy −20 kJ/mol

---

### U6Fe
Space group I4/mcm (No. 140), 28 atoms in the conventional cell
Cell: a = 10.176 Å, c = 5.290 Å
U ×8 at 0.5929 0.0929 0.0000; neighbours 15 U at 2.67–3.84 Å
U ×16 at 0.7843 0.8965 0.0000; neighbours 15 U at 2.60–4.87 Å, 2 Fe at 2.77 Å
Fe ×4 at 0.5000 0.5000 0.2500; neighbours 2 Fe at 2.65 Å, 8 U at 2.77 Å
Volume 136.9 Å³ per formula unit, formation energy −7 kJ/mol

---

### UFe2
Space group Fd-3m (No. 227), 24 atoms in the conventional cell, origin choice 2
Cell: a = 7.069 Å
U ×8 at 0.6250 0.6250 0.6250; neighbours 12 Fe at 2.93 Å, 4 U at 3.06 Å
Fe ×16 at 0.2500 0.2500 0.0000; neighbours 6 Fe at 2.50 Å, 6 U at 2.93 Å
Volume 44.2 Å³ per formula unit, formation energy −21 kJ/mol

---

### UFe2Zn20
Space group Fd-3m (No. 227), 184 atoms in the conventional cell, origin choice 2
Cell: a = 14.025 Å
U ×8 at 0.8750 0.8750 0.3750; neighbours 16 Zn at 3.04–3.11 Å
Zn ×16 at 0.5000 0.2500 0.2500; neighbours 12 Zn at 3.00 Å, 2 U at 3.04 Å
Zn ×48 at 0.3750 0.3750 0.7396; neighbours 2 Fe at 2.48 Å, 10 Zn at 2.64–2.75 Å
Zn ×96 at 0.6736 0.8090 0.3090; neighbours 10 Zn at 2.62–3.00 Å, 1 Fe at 2.70 Å, 1 U at 3.11 Å
Fe ×16 at 0.5000 0.2500 0.7500; neighbours 12 Zn at 2.48–2.70 Å
Volume 344.9 Å³ per formula unit, formation energy −194 kJ/mol

---

### VFe4
Space group Fmmm (No. 69), 20 atoms in the conventional cell
Cell: a = 2.896 Å, b = 4.028 Å, c = 20.152 Å
V ×4 at 0.5000 0.0000 0.5000; neighbours 6 V at 2.48–2.90 Å, 8 Fe at 2.51–2.87 Å
Fe ×8 at 0.5000 0.0000 0.8983; neighbours 10 Fe at 2.46–2.90 Å, 4 V at 2.51–2.87 Å
Fe ×8 at 0.0000 0.0000 0.7997; neighbours 14 Fe at 2.46–2.90 Å
Volume 58.8 Å³ per formula unit, formation energy −7 kJ/mol

---

### V3Fe
Space group Pm-3n (No. 223), 8 atoms in the conventional cell
Cell: a = 4.662 Å
V ×6 at 0.5000 0.0000 0.2500; neighbours 10 V at 2.33–2.85 Å, 4 Fe at 2.61 Å
Fe ×2 at 0.0000 0.0000 0.0000; neighbours 12 V at 2.61 Å
Volume 50.7 Å³ per formula unit, formation energy −43 kJ/mol

---

### VFe3
Space group Cmmm (No. 65), 8 atoms in the conventional cell
Cell: a = 2.906 Å, b = 4.030 Å, c = 8.071 Å
V ×2 at 0.0000 0.0000 0.5000; neighbours 6 V at 2.48–2.91 Å, 8 Fe at 2.51–2.87 Å
Fe ×4 at 0.5000 0.0000 0.2463; neighbours 10 Fe at 2.46–2.91 Å, 4 V at 2.51–2.87 Å
Fe ×2 at 0.0000 0.0000 0.0000; neighbours 14 Fe at 2.46–2.91 Å
Volume 47.3 Å³ per formula unit, formation energy −7 kJ/mol

---

### VFe3
Space group Fm-3m (No. 225), 16 atoms in the conventional cell
Cell: a = 5.739 Å
V ×4 at 0.0000 0.0000 0.0000; neighbours 14 Fe at 2.49–2.87 Å
Fe ×8 at 0.7500 0.7500 0.2500; neighbours 4 V at 2.49 Å, 10 Fe at 2.49–2.87 Å
Fe ×4 at 0.0000 0.5000 0.0000; neighbours 8 Fe at 2.49 Å, 6 V at 2.87 Å
Volume 47.3 Å³ per formula unit, formation energy −28 kJ/mol

---

## Relaxed crystal structures (±1.2 kcal/mol per atom)

YV2Fe10
Space group Immm (No. 71), 26 atoms in the conventional cell
Cell: a = 4.729 Å, b = 8.443 Å, c = 8.514 Å
Y ×2 at 0.5000 0.5000 0.5000; neighbours 18 Fe at 3.01–3.22 Å, 2 V at 3.05 Å, 2 Y at 4.73 Å
V ×4 at 0.5000 0.5000 0.1413; neighbours 1 V at 2.41 Å, 12 Fe at 2.59–2.91 Å, 1 Y at 3.05 Å
Fe ×4 at 0.5000 0.7786 0.0000; neighbours 8 Fe at 2.45–2.69 Å, 2 V at 2.64 Å, 2 Y at 3.01 Å
Fe ×4 at 0.0000 0.5000 0.7272; neighbours 8 Fe at 2.43–2.69 Å, 2 V at 2.62 Å, 2 Y at 3.06 Å
Fe ×8 at 0.2500 0.2500 0.2500; neighbours 8 Fe at 2.36–2.60 Å, 2 V at 2.59 Å, 2 Y at 3.22 Å
Fe ×4 at 0.0000 0.3578 0.0000; neighbours 9 Fe at 2.40–2.63 Å, 4 V at 2.91 Å, 1 Y at 3.02 Å
Volume 170.0 Å³ per formula unit, formation energy -4 kcal/mol

---

VFe2Zn
Space group Fm-3m (No. 225), 16 atoms in the conventional cell
Cell: a = 5.751 Å
V ×4 at 0.5000 0.0000 0.0000; neighbours 8 Fe at 2.49 Å, 6 Zn at 2.88 Å
Zn ×4 at 0.0000 0.0000 0.0000; neighbours 8 Fe at 2.49 Å, 6 V at 2.88 Å
Fe ×8 at 0.7500 0.7500 0.2500; neighbours 4 Zn at 2.49 Å, 4 V at 2.49 Å, 6 Fe at 2.88 Å
Volume 47.6 Å³ per formula unit, formation energy -1 kcal/mol
Same arrangement of atoms: Ti2MoPd, LuScPd2, Pd2AuBi, Ta2NbRe

---

ZrVFe
Space group Amm2 (No. 38), 24 atoms in the conventional cell
Cell: a = 8.287 Å, b = 5.122 Å, c = 8.765 Å
Zr ×4 at 0.1846 0.5000 0.1677; neighbours 7 Fe at 2.93–3.00 Å, 5 V at 2.98 Å, 4 Zr at 3.06–3.12 Å
Zr ×4 at 0.3046 0.5000 0.8355; neighbours 5 Fe at 2.91–2.98 Å, 7 V at 2.95–3.03 Å, 4 Zr at 3.08–3.24 Å
V ×2 at 0.0000 0.5000 0.6623; neighbours 6 Fe at 2.50–2.54 Å, 6 Zr at 2.95–2.98 Å
V ×4 at 0.5000 0.2515 0.0858; neighbours 4 V at 2.51–2.58 Å, 2 Fe at 2.57 Å, 6 Zr at 2.99–3.01 Å
V ×2 at 0.5000 0.5000 0.3332; neighbours 4 V at 2.51–2.56 Å, 2 Fe at 2.55 Å, 6 Zr at 2.99–3.03 Å
Fe ×4 at 0.2480 0.5000 0.5003; neighbours 4 V at 2.50–2.57 Å, 2 Fe at 2.54 Å, 6 Zr at 2.96–3.00 Å
Fe ×4 at 0.0000 0.7487 0.9129; neighbours 2 V at 2.54 Å, 4 Fe at 2.54–2.57 Å, 6 Zr at 2.91–2.99 Å
Volume 46.5 Å³ per formula unit, formation energy -12 kcal/mol

---

WFe3
Space group Pm-3m (No. 221), 4 atoms in the conventional cell
Cell: a = 3.628 Å
Fe ×3 at 0.5000 0.0000 0.0000; neighbours 4 W at 2.57 Å, 8 Fe at 2.57 Å
W ×1 at 0.5000 0.5000 0.5000; neighbours 12 Fe at 2.57 Å, 6 W at 3.63 Å
Volume 47.8 Å³ per formula unit, formation energy 14 kcal/mol
Same arrangement of atoms: TiOs3, SmSn3, HoSn3, ErSn3

---

WFe3
Space group P6_3/mmc (No. 194), 8 atoms in the conventional cell
Cell: a = 5.126 Å, c = 4.147 Å
Fe ×6 at 0.3231 0.1615 0.7500; neighbours 10 Fe at 2.48–3.54 Å, 4 W at 2.56 Å
W ×2 at 0.6667 0.3333 0.2500; neighbours 12 Fe at 2.56 Å, 6 W at 3.61 Å
Volume 47.2 Å³ per formula unit, formation energy 15 kcal/mol

---

YFe3
Space group P6_3/mmc (No. 194), 24 atoms in the conventional cell
Cell: a = 5.140 Å, c = 16.256 Å
Y ×4 at 0.3333 0.6667 0.9626; neighbours 12 Fe at 2.97–3.08 Å, 4 Y at 3.21–3.46 Å
Y ×2 at 0.3333 0.6667 0.7500; neighbours 18 Fe at 2.97–3.24 Å, 2 Y at 3.46 Å
Fe ×12 at 0.1664 0.8336 0.3715; neighbours 7 Fe at 2.47–2.57 Å, 5 Y at 2.97–3.24 Å
Fe ×2 at 0.3333 0.6667 0.2500; neighbours 9 Fe at 2.47–2.97 Å, 3 Y at 2.97 Å
Fe ×2 at 0.0000 0.0000 0.2500; neighbours 9 Fe at 2.47–2.97 Å, 3 Y at 2.97 Å
Fe ×2 at 0.0000 0.0000 0.5000; neighbours 6 Fe at 2.56 Å, 6 Y at 3.03 Å
Volume 62.0 Å³ per formula unit, formation energy -4 kcal/mol
Same arrangement of atoms: LaRh3, YCo3, YRh3, CeIr3

---

YbFe2
Space group P6_3/mmc (No. 194), 12 atoms in the conventional cell
Cell: a = 5.118 Å, c = 8.345 Å
Yb ×4 at 0.3333 0.6667 0.4372; neighbours 12 Fe at 3.00 Å, 4 Yb at 3.12 Å
Fe ×2 at 0.0000 0.0000 0.5000; neighbours 6 Fe at 2.55 Å, 6 Yb at 3.00 Å
Fe ×6 at 0.8337 0.1663 0.2500; neighbours 6 Fe at 2.55 Å, 6 Yb at 3.00 Å
Volume 47.3 Å³ per formula unit, formation energy 8 kcal/mol
Same arrangement of atoms: ZrRu2, ErTc2, TmOs2, ZrRe2

---

FeZn
Space group P4/mmm (No. 123), 2 atoms in the conventional cell
Cell: a = 2.572 Å, c = 3.828 Å
Zn ×1 at 0.5000 0.5000 0.5000; neighbours 4 Zn at 2.57 Å, 8 Fe at 2.64 Å
Fe ×1 at 0.0000 0.0000 0.0000; neighbours 4 Fe at 2.57 Å, 8 Zn at 2.64 Å
Volume 25.3 Å³ per formula unit, formation energy 0 kcal/mol
Same arrangement of atoms: SrCa, MgZr, CoNi, MgHf